Relaxed crystal structures (calculated, machine-learned potential, ±3 kJ/mol per atom)

### BaSrTi4O12
Space group C2/m (No. 12), 36 atoms in the conventional cell
Cell: a = 7.650 Å, b = 8.028 Å, c = 7.822 Å, β = 92.31 °
Ba ×2; neighbours 12 O at 2.76–2.87 Å
Sr ×2; neighbours 12 O at 2.60–2.77 Å
Ti ×8; neighbours 6 O at 1.82–2.17 Å
O ×8; neighbours 2 Ti at 1.82–2.05 Å, 1 Sr at 2.74 Å, 1 Ba at 2.87 Å
O ×4; neighbours 2 Ti at 1.85 Å, 1 Sr at 2.77 Å, 1 Ba at 2.81 Å
O ×4; neighbours 2 Ti at 2.17 Å, 1 Sr at 2.60 Å, 1 Ba at 2.76 Å
O ×4; neighbours 2 Ti at 2.03 Å, 2 Sr at 2.77 Å
O ×4; neighbours 2 Ti at 1.89 Å, 2 Ba at 2.77 Å
Volume 240.0 Å³ per formula unit, formation energy -4650 kJ/mol

### LiFe2F9
Space group P-1 (No. 2), 24 atoms in the conventional cell
Cell: a = 5.644 Å, b = 7.127 Å, c = 8.744 Å, α = 103.89 °, β = 100.53 °, γ = 112.67 °
Li ×2; neighbours 5 F at 1.87–2.02 Å
Fe ×2; neighbours 6 F at 1.70–1.98 Å
Fe ×2; neighbours 6 F at 1.69–1.97 Å
F ×2; neighbours 1 Fe at 1.74 Å, 1 Li at 1.96 Å
F ×2; neighbours 1 Fe at 1.76 Å, 1 Li at 1.95 Å
F ×2; neighbours 2 Fe at 1.87–1.98 Å
F ×2; neighbours 2 Fe at 1.85–1.97 Å
F ×2; neighbours 1 Fe at 1.75 Å, 1 Li at 2.00 Å
F ×2; neighbours 1 Fe at 1.70 Å
F ×2; neighbours 1 Fe at 1.69 Å
F ×2; neighbours 2 Fe at 1.87–1.98 Å
F ×2; neighbours 1 Fe at 1.85 Å, 2 Li at 1.87–2.02 Å
Volume 149.9 Å³ per formula unit, formation energy -2506 kJ/mol